## Relaxed crystal structures (calculated, from a machine-learned potential, ±3 kJ/mol per atom)

SrSnNbVO6
Space group F-43m (No. 216), 40 atoms in the conventional cell
Cell: a = 7.894 Å
Sr ×4 at 0.5000 0.5000 0.0000; neighbours 12 O at 2.79 Å
Nb ×4 at 0.7500 0.7500 0.2500; neighbours 6 O at 1.97 Å
V ×4 at 0.7500 0.2500 0.2500; neighbours 6 O at 1.98 Å
Sn ×4 at 0.0000 0.5000 0.0000; neighbours 12 O at 2.79 Å
O ×24 at 0.0003 0.2500 0.2500; neighbours 1 Nb at 1.97 Å, 1 V at 1.98 Å, 2 Sr at 2.79 Å, 2 Sn at 2.79 Å
Volume 123.0 Å³ per formula unit, formation energy -2512 kJ/mol

---

SrNb2O4
Space group Pbcm (No. 57), 28 atoms in the conventional cell
Cell: a = 5.066 Å, b = 12.454 Å, c = 5.848 Å
Sr ×4 at 0.3018 0.4966 0.7500; neighbours 6 O at 2.38–2.56 Å
Nb ×4 at 0.1552 0.2500 0.5000; neighbours 6 O at 2.10–2.15 Å
Nb ×4 at 0.3422 0.7529 0.7500; neighbours 6 O at 2.10–2.15 Å
O ×4 at 0.0122 0.8543 0.7500; neighbours 3 Nb at 2.10–2.13 Å, 1 Sr at 2.38 Å
O ×4 at 0.0103 0.6488 0.7500; neighbours 3 Nb at 2.10–2.12 Å, 1 Sr at 2.40 Å
O ×8 at 0.4912 0.3558 0.0045; neighbours 3 Nb at 2.14–2.15 Å, 2 Sr at 2.49–2.56 Å
Volume 92.2 Å³ per formula unit, formation energy -1956 kJ/mol

---

Sr4Nb2O9
Space group P1 (No. 1), 60 atoms in the conventional cell
Cell: a = 10.023 Å, b = 10.090 Å, c = 10.126 Å, α = 60.75 °, β = 70.54 °, γ = 79.49 °
Sr ×1 at 0.9012 0.5311 0.3378; neighbours 10 O at 2.42–3.27 Å
Sr ×1 at 0.7224 0.4968 0.7242; neighbours 7 O at 2.38–2.67 Å
Sr ×1 at 0.8761 0.8593 0.6781; neighbours 10 O at 2.47–3.36 Å
Sr ×1 at 0.3466 0.4733 0.9243; neighbours 9 O at 2.55–3.32 Å
Sr ×1 at 0.6494 0.5273 0.0688; neighbours 8 O at 2.56–2.79 Å
Sr ×1 at 0.8754 0.1632 0.0524; neighbours 11 O at 2.53–3.26 Å
Sr ×1 at 0.2801 0.4976 0.2755; neighbours 7 O at 2.38–2.69 Å
Sr ×1 at 0.6405 0.8515 0.4367; neighbours 10 O at 2.51–3.05 Å
Sr ×1 at 0.3616 0.8487 0.1797; neighbours 11 O at 2.38–3.35 Å
Sr ×1 at 0.7195 0.2121 0.4254; neighbours 7 O at 2.37–2.65 Å
Sr ×1 at 0.1095 0.4954 0.6531; neighbours 10 O at 2.45–3.26 Å
Sr ×1 at 0.2803 0.8017 0.5759; neighbours 7 O at 2.35–2.73 Å
Sr ×1 at 0.3607 0.1591 0.5555; neighbours 10 O at 2.48–3.21 Å
Sr ×1 at 0.6148 0.1648 0.8179; neighbours 10 O at 2.37–3.14 Å
Sr ×1 at 0.1280 0.8381 0.9519; neighbours 12 O at 2.56–3.38 Å
Sr ×1 at 0.0994 0.1789 0.2752; neighbours 9 O at 2.49–3.23 Å
Nb ×1 at 0.9944 0.5074 0.9999; neighbours 6 O at 1.93–2.17 Å
Nb ×1 at 0.5169 0.5247 0.4745; neighbours 6 O at 1.91–2.60 Å
Nb ×1 at 0.5111 0.8421 0.8173; neighbours 6 O at 1.85–2.27 Å
Nb ×1 at 0.7545 0.8522 0.0657; neighbours 6 O at 1.88–2.22 Å
Nb ×1 at 0.4846 0.1565 0.1865; neighbours 6 O at 1.85–2.26 Å
Nb ×1 at 0.9999 0.8373 0.3323; neighbours 6 O at 1.87–2.23 Å
Nb ×1 at 0.0040 0.1670 0.6663; neighbours 6 O at 1.87–2.27 Å
Nb ×1 at 0.2464 0.1669 0.9128; neighbours 6 O at 1.90–2.14 Å
O ×1 at 0.8719 0.6719 0.4825; neighbours 1 Nb at 1.94 Å, 5 Sr at 2.38–3.35 Å
O ×1 at 0.6720 0.3907 0.5503; neighbours 1 Nb at 1.96 Å, 4 Sr at 2.50–2.67 Å
O ×1 at 0.8717 0.9627 0.8599; neighbours 2 Nb at 1.88–2.27 Å, 3 Sr at 2.51–2.99 Å
O ×1 at 0.8652 0.6529 0.0609; neighbours 2 Nb at 1.97–2.13 Å, 4 Sr at 2.58–3.36 Å
O ×1 at 0.6612 0.7153 0.7716; neighbours 1 Nb at 1.88 Å, 4 Sr at 2.41–3.04 Å
O ×1 at 0.6057 0.8160 0.0038; neighbours 2 Nb at 1.95–2.27 Å, 3 Sr at 2.58–3.08 Å
O ×1 at 0.8853 0.8568 0.1688; neighbours 2 Nb at 1.95–2.23 Å, 4 Sr at 2.71–2.98 Å
O ×1 at 0.4008 0.6663 0.9994; neighbours 1 Nb at 1.98 Å, 5 Sr at 2.45–3.07 Å
O ×1 at 0.8626 0.9889 0.3687; neighbours 1 Nb at 1.95 Å, 5 Sr at 2.55–2.93 Å
O ×1 at 0.1033 0.4674 0.1485; neighbours 1 Nb at 1.99 Å, 5 Sr at 2.52–3.28 Å
O ×1 at 0.6381 0.6845 0.3053; neighbours 2 Nb at 1.91–2.22 Å, 3 Sr at 2.62–3.26 Å
O ×1 at 0.6573 0.0248 0.0864; neighbours 2 Nb at 1.90–2.26 Å, 4 Sr at 2.52–3.35 Å
O ×1 at 0.5918 0.1331 0.3145; neighbours 1 Nb at 1.85 Å, 4 Sr at 2.40–3.12 Å
O ×1 at 0.1411 0.6453 0.8339; neighbours 1 Nb at 1.93 Å, 4 Sr at 2.37–3.00 Å
O ×1 at 0.9249 0.1724 0.5205; neighbours 1 Nb at 1.87 Å, 4 Sr at 2.44–3.16 Å
O ×1 at 0.4173 0.9547 0.3188; neighbours 1 Nb at 1.91 Å, 3 Sr at 2.35–2.69 Å
O ×1 at 0.4883 0.5929 0.6337; neighbours 1 Nb at 1.96 Å, 4 Sr at 2.55–2.73 Å
O ×1 at 0.8590 0.2626 0.7734; neighbours 1 Nb at 1.92 Å, 4 Sr at 2.41–3.26 Å
O ×1 at 0.5134 0.4098 0.3629; neighbours 1 Nb at 1.99 Å, 4 Sr at 2.56–2.67 Å
O ×1 at 0.1246 0.7129 0.2418; neighbours 1 Nb at 1.94 Å, 4 Sr at 2.38–2.76 Å
O ×1 at 0.6307 0.0169 0.6889; neighbours 1 Nb at 1.93 Å, 4 Sr at 2.37–3.21 Å
O ×1 at 0.0851 0.8133 0.4819; neighbours 1 Nb at 1.87 Å, 5 Sr at 2.41–3.29 Å
O ×1 at 0.4318 0.8861 0.6589; neighbours 1 Nb at 1.85 Å, 4 Sr at 2.40–3.38 Å
O ×1 at 0.8737 0.3376 0.1670; neighbours 1 Nb at 1.95 Å, 5 Sr at 2.37–3.27 Å
O ×1 at 0.3530 0.9833 0.8955; neighbours 2 Nb at 2.02–2.15 Å, 4 Sr at 2.54–3.14 Å
O ×1 at 0.3578 0.3035 0.7104; neighbours 2 Nb at 1.90–2.60 Å, 4 Sr at 2.60–3.32 Å
O ×1 at 0.5779 0.3395 0.9954; neighbours 1 Nb at 1.99 Å, 5 Sr at 2.47–3.26 Å
O ×1 at 0.8983 0.5256 0.8535; neighbours 1 Nb at 1.94 Å, 5 Sr at 2.49–3.21 Å
O ×1 at 0.1413 0.0079 0.6533; neighbours 1 Nb at 1.94 Å, 4 Sr at 2.54–3.16 Å
O ×1 at 0.1021 0.1336 0.8454; neighbours 2 Nb at 1.93–2.20 Å, 4 Sr at 2.61–3.19 Å
O ×1 at 0.3781 0.1632 0.0256; neighbours 2 Nb at 2.00–2.20 Å, 4 Sr at 2.59–3.12 Å
O ×1 at 0.3277 0.2557 0.2659; neighbours 1 Nb at 1.87 Å, 4 Sr at 2.44–3.02 Å
O ×1 at 0.1232 0.0163 0.1434; neighbours 2 Nb at 2.08–2.14 Å, 4 Sr at 2.51–3.21 Å
O ×1 at 0.1326 0.3354 0.9499; neighbours 2 Nb at 1.99–2.17 Å, 4 Sr at 2.64–2.97 Å
O ×1 at 0.3326 0.6104 0.4447; neighbours 1 Nb at 1.94 Å, 4 Sr at 2.49–2.73 Å
O ×1 at 0.1214 0.3367 0.5273; neighbours 1 Nb at 1.89 Å, 4 Sr at 2.42–3.16 Å
Volume 210.6 Å³ per formula unit, formation energy -4658 kJ/mol

---

Sr4Nb2O9
Space group P6_3/m (No. 176), 30 atoms in the conventional cell
Cell: a = 5.853 Å, c = 15.619 Å
Sr ×4 at 0.3333 0.6667 0.6390; neighbours 6 O at 2.45–2.59 Å
Sr ×2 at 0.0000 0.0000 0.7500; neighbours 12 O at 2.52–3.34 Å
Sr ×2 at 0.0000 0.0000 0.5000; neighbours 6 O at 2.45 Å
Nb ×4 at 0.3333 0.6667 0.1543; neighbours 6 O at 1.87–2.16 Å
O ×12 at 0.3493 0.2666 0.6032; neighbours 1 Nb at 1.87 Å, 3 Sr at 2.45–2.95 Å
O ×6 at 0.0369 0.5885 0.2500; neighbours 2 Nb at 2.16 Å, 4 Sr at 2.52–3.34 Å
Volume 231.7 Å³ per formula unit, formation energy -4650 kJ/mol

---

Sr2Nb2O7
Space group P1 (No. 1), 44 atoms in the conventional cell
Cell: a = 7.517 Å, b = 7.517 Å, c = 10.634 Å, α = 89.97 °, β = 89.97 °, γ = 89.97 °
Sr ×1 at 0.7482 0.0013 0.3722; neighbours 8 O at 2.30–2.75 Å
Sr ×1 at 0.0013 0.2505 0.6220; neighbours 8 O at 2.30–2.75 Å
Sr ×1 at 0.4962 0.2500 0.1260; neighbours 8 O at 2.30–2.77 Å
Sr ×1 at 0.7522 0.4962 0.8761; neighbours 8 O at 2.30–2.77 Å
Sr ×1 at 0.2492 0.5011 0.8732; neighbours 8 O at 2.30–2.76 Å
Sr ×1 at 0.2505 0.9972 0.3764; neighbours 8 O at 2.30–2.77 Å
Sr ×1 at 0.5012 0.7469 0.1234; neighbours 8 O at 2.30–2.76 Å
Sr ×1 at 0.9971 0.7525 0.6265; neighbours 8 O at 2.30–2.78 Å
Nb ×1 at 0.7432 0.9985 0.8898; neighbours 6 O at 1.89–2.11 Å
Nb ×1 at 0.9986 0.2675 0.1344; neighbours 6 O at 1.89–2.11 Å
Nb ×1 at 0.5185 0.2362 0.6213; neighbours 6 O at 1.89–2.11 Å
Nb ×1 at 0.7606 0.5185 0.3765; neighbours 6 O at 1.90–2.11 Å
Nb ×1 at 0.0183 0.7610 0.1262; neighbours 6 O at 1.90–2.11 Å
Nb ×1 at 0.4994 0.7432 0.6398; neighbours 6 O at 1.90–2.11 Å
Nb ×1 at 0.2365 0.0184 0.8710; neighbours 6 O at 1.89–2.11 Å
Nb ×1 at 0.2674 0.4994 0.3844; neighbours 6 O at 1.89–2.11 Å
O ×1 at 0.4972 0.9971 0.2480; neighbours 4 Sr at 2.30 Å
O ×1 at 0.9991 0.4990 0.7481; neighbours 4 Sr at 2.30 Å
O ×1 at 0.9971 0.9991 0.4981; neighbours 4 Sr at 2.30 Å
O ×1 at 0.4990 0.4971 0.9980; neighbours 4 Sr at 2.30 Å
O ×1 at 0.8096 0.3103 0.2488; neighbours 2 Nb at 1.90–2.11 Å, 2 Sr at 2.71–2.73 Å
O ×1 at 0.6880 0.1865 0.7482; neighbours 2 Nb at 1.89–2.11 Å, 2 Sr at 2.74 Å
O ×1 at 0.1855 0.3102 0.2495; neighbours 2 Nb at 1.89–2.11 Å, 2 Sr at 2.72–2.76 Å
O ×1 at 0.3114 0.1875 0.7493; neighbours 2 Nb at 1.90–2.10 Å, 2 Sr at 2.74 Å
O ×1 at 0.6872 0.8105 0.7486; neighbours 2 Nb at 1.90–2.11 Å, 2 Sr at 2.70–2.77 Å
O ×1 at 0.8103 0.6866 0.2483; neighbours 2 Nb at 1.90–2.11 Å, 2 Sr at 2.72–2.75 Å
O ×1 at 0.9990 0.4978 0.0607; neighbours 2 Nb at 1.90–2.10 Å, 2 Sr at 2.70–2.74 Å
O ×1 at 0.9978 0.4999 0.4363; neighbours 2 Nb at 1.90–2.10 Å, 2 Sr at 2.72–2.78 Å
O ×1 at 0.4995 0.9994 0.5606; neighbours 2 Nb at 1.90–2.10 Å, 2 Sr at 2.71–2.74 Å
O ×1 at 0.4997 0.9983 0.9365; neighbours 2 Nb at 1.90–2.10 Å, 2 Sr at 2.74–2.77 Å
O ×1 at 0.9996 0.9999 0.8105; neighbours 2 Nb at 1.90–2.10 Å, 2 Sr at 2.70–2.75 Å
O ×1 at 0.9993 0.9980 0.1862; neighbours 2 Nb at 1.90–2.10 Å, 2 Sr at 2.73–2.77 Å
O ×1 at 0.4977 0.4987 0.3107; neighbours 2 Nb at 1.90–2.10 Å, 2 Sr at 2.71–2.73 Å
O ×1 at 0.4990 0.4996 0.6866; neighbours 2 Nb at 1.90–2.10 Å, 2 Sr at 2.73–2.77 Å
O ×1 at 0.8108 0.1852 0.9993; neighbours 2 Nb at 1.89–2.11 Å, 2 Sr at 2.72–2.76 Å
O ×1 at 0.6859 0.3113 0.4988; neighbours 2 Nb at 1.90–2.10 Å, 2 Sr at 2.73–2.75 Å
O ×1 at 0.8110 0.8098 0.9984; neighbours 2 Nb at 1.90–2.10 Å, 2 Sr at 2.72 Å
O ×1 at 0.6859 0.6875 0.4979; neighbours 2 Nb at 1.90–2.10 Å, 2 Sr at 2.75 Å
O ×1 at 0.3101 0.3113 0.4993; neighbours 2 Nb at 1.90–2.11 Å, 2 Sr at 2.70–2.74 Å
O ×1 at 0.1865 0.1863 0.9988; neighbours 2 Nb at 1.89–2.11 Å, 2 Sr at 2.74–2.76 Å
O ×1 at 0.3101 0.6874 0.4988; neighbours 2 Nb at 1.89–2.11 Å, 2 Sr at 2.70–2.76 Å
O ×1 at 0.1881 0.8105 0.9988; neighbours 2 Nb at 1.90–2.10 Å, 2 Sr at 2.72–2.74 Å
O ×1 at 0.1857 0.6857 0.2484; neighbours 2 Nb at 1.90–2.10 Å, 2 Sr at 2.75 Å
O ×1 at 0.3116 0.8110 0.7490; neighbours 2 Nb at 1.90–2.11 Å, 2 Sr at 2.72–2.74 Å
Volume 150.2 Å³ per formula unit, formation energy -3321 kJ/mol

---

SrNb4O6
Space group P4/mmm (No. 123), 22 atoms in the conventional cell
Cell: a = 4.151 Å, c = 16.155 Å
Sr ×2 at 0.5000 0.5000 0.8752; neighbours 12 O at 2.77–2.94 Å
Nb ×4 at 0.0000 0.5000 0.3686; neighbours 4 O at 2.08–2.12 Å, 2 Nb at 2.84 Å
Nb ×1 at 0.0000 0.0000 0.0000; neighbours 6 O at 1.92–2.08 Å
Nb ×2 at 0.0000 0.0000 0.2487; neighbours 5 O at 2.08 Å, 4 Nb at 2.84 Å
Nb ×1 at 0.0000 0.0000 0.5000; neighbours 4 O at 2.08 Å
O ×4 at 0.0000 0.5000 0.7621; neighbours 3 Nb at 2.08–2.11 Å, 2 Sr at 2.77 Å
O ×2 at 0.0000 0.0000 0.1189; neighbours 2 Nb at 1.92–2.10 Å, 4 Sr at 2.94 Å
O ×2 at 0.5000 0.5000 0.6271; neighbours 4 Nb at 2.08 Å
O ×2 at 0.0000 0.5000 0.5000; neighbours 4 Nb at 2.08–2.12 Å
O ×2 at 0.5000 0.0000 0.0000; neighbours 2 Nb at 2.08 Å, 4 Sr at 2.89 Å
Volume 139.2 Å³ per formula unit, formation energy -2792 kJ/mol

---

Sr22Nb10O47
Space group P1 (No. 1), 79 atoms in the conventional cell
Cell: a = 5.865 Å, b = 6.021 Å, c = 38.853 Å, α = 86.63 °, β = 86.54 °, γ = 62.32 °
Sr: neighbours 6 to 9 O at 2.33–3.38 Å
Nb: neighbours 5 to 6 O at 1.82–2.80 Å
O: neighbours 1 to 2 Nb at 1.82–2.80 Å, 2 to 5 Sr at 2.33–3.38 Å
Volume 1212.1 Å³ per formula unit, formation energy -23648 kJ/mol

---

Sr4Nb2O9
Space group P1 (No. 1), 30 atoms in the conventional cell
Cell: a = 5.905 Å, b = 5.941 Å, c = 15.333 Å, α = 93.92 °, β = 93.67 °, γ = 118.49 °
Sr ×1 at 0.3371 0.6922 0.9499; neighbours 8 O at 2.38–3.23 Å
Sr ×1 at 0.6221 0.3029 0.8144; neighbours 7 O at 2.40–2.66 Å
Sr ×1 at 0.7285 0.4376 0.5662; neighbours 7 O at 2.38–3.11 Å
Sr ×1 at 0.0690 0.0238 0.2105; neighbours 7 O at 2.41–3.09 Å
Sr ×1 at 0.9540 0.9708 0.7805; neighbours 7 O at 2.49–2.95 Å
Sr ×1 at 0.4422 0.7461 0.4150; neighbours 7 O at 2.40–2.84 Å
Sr ×1 at 0.3904 0.6848 0.1697; neighbours 6 O at 2.37–2.53 Å
Sr ×1 at 0.6909 0.3554 0.0466; neighbours 9 O at 2.55–3.39 Å
Nb ×1 at 0.0062 0.9949 0.9951; neighbours 6 O at 1.94–2.08 Å
Nb ×1 at 0.2675 0.5551 0.7025; neighbours 5 O at 1.85–2.30 Å
Nb ×1 at 0.7766 0.3677 0.3094; neighbours 5 O at 1.83–2.34 Å
Nb ×1 at 0.0622 0.1089 0.4948; neighbours 4 O at 1.80–1.90 Å
O ×1 at 0.7774 0.0604 0.9139; neighbours 1 Nb at 1.97 Å, 4 Sr at 2.49–2.82 Å
O ×1 at 0.2893 0.8742 0.7252; neighbours 1 Nb at 1.85 Å, 2 Sr at 2.49–2.57 Å
O ×1 at 0.3035 0.1326 0.9290; neighbours 1 Nb at 1.94 Å, 5 Sr at 2.55–3.23 Å
O ×1 at 0.9130 0.3025 0.6889; neighbours 1 Nb at 1.89 Å, 3 Sr at 2.48–2.66 Å
O ×1 at 0.7728 0.5484 0.4100; neighbours 1 Nb at 1.83 Å, 2 Sr at 2.52–2.72 Å
O ×1 at 0.8906 0.6520 0.9259; neighbours 1 Nb at 2.01 Å, 4 Sr at 2.40–2.95 Å
O ×1 at 0.2848 0.4496 0.8126; neighbours 1 Nb at 1.85 Å, 3 Sr at 2.38–2.56 Å
O ×1 at 0.5967 0.5744 0.6936; neighbours 1 Nb at 1.91 Å, 3 Sr at 2.38–2.58 Å
O ×1 at 0.8022 0.8851 0.5505; neighbours 1 Nb at 1.80 Å, 2 Sr at 2.51–2.65 Å
O ×1 at 0.3406 0.0495 0.4902; neighbours 1 Nb at 1.84 Å, 2 Sr at 2.40–2.48 Å
O ×1 at 0.1009 0.3172 0.0720; neighbours 1 Nb at 1.99 Å, 4 Sr at 2.37–2.89 Å
O ×1 at 0.8877 0.1055 0.3891; neighbours 2 Nb at 1.86–2.34 Å, 2 Sr at 2.55–3.09 Å
O ×1 at 0.2058 0.4483 0.5528; neighbours 2 Nb at 1.90–2.30 Å, 3 Sr at 2.81–3.11 Å
O ×1 at 0.1161 0.4487 0.2833; neighbours 1 Nb at 1.90 Å, 3 Sr at 2.48–2.58 Å
O ×1 at 0.7122 0.5425 0.2227; neighbours 1 Nb at 1.87 Å, 3 Sr at 2.53–2.82 Å
O ×1 at 0.7176 0.8056 0.0703; neighbours 1 Nb at 2.02 Å, 5 Sr at 2.40–3.39 Å
O ×1 at 0.4779 0.0421 0.2833; neighbours 1 Nb at 1.89 Å, 3 Sr at 2.48–2.72 Å
O ×1 at 0.2410 0.9260 0.0837; neighbours 1 Nb at 2.08 Å, 5 Sr at 2.41–3.37 Å
Volume 234.4 Å³ per formula unit, formation energy -4501 kJ/mol